Crystal structures of BaHo2O4 (computed, from a machine-learned potential, ±7 meV/atom)

1) Pm, 124.0 Å³ per formula unit, relative energy 99 meV/atom
   Ba: 6 O at 2.55–2.77 Å
   Ho: 6 O at 2.24–2.37 Å
   Ho: 6 O at 2.18–2.35 Å
   O: 3 Ho at 2.18–2.30 Å, 1 Ba at 2.55 Å
   O: 3 Ho at 2.24–2.35 Å, 2 Ba at 2.76 Å
   O: 3 Ho at 2.29–2.37 Å, 2 Ba at 2.77 Å
   O: 3 Ho at 2.24–2.30 Å, 1 Ba at 2.62 Å

2) Pnma, 107.2 Å³ per formula unit, relative energy 0 meV/atom
   Ba: 8 O at 2.70–2.92 Å
   Ho: 6 O at 2.25–2.33 Å
   Ho: 6 O at 2.24–2.32 Å
   O: 3 Ho at 2.24–2.32 Å, 2 Ba at 2.71 Å
   O: 3 Ho at 2.25–2.28 Å, 2 Ba at 2.86–2.92 Å
   O: 3 Ho at 2.29–2.33 Å, 2 Ba at 2.70 Å
   O: 3 Ho at 2.28 Å, 2 Ba at 2.90 Å

---

Relaxed crystal structures (±0.05 eV/atom)

### MgHo2Bi4O12
Space group P1 (No. 1), 19 atoms in the conventional cell
Cell: a = 5.658 Å, b = 5.889 Å, c = 8.149 Å, α = 92.03 °, β = 91.09 °, γ = 92.70 °
Ho ×1 at 0.9626 0.9078 0.2315; neighbours 7 O at 2.21–2.42 Å
Ho ×1 at 0.5023 0.5738 0.7512; neighbours 7 O at 2.16–3.13 Å
Mg ×1 at 0.5057 0.4686 0.2150; neighbours 6 O at 2.04–2.39 Å
Bi ×1 at 0.0017 0.4633 0.9798; neighbours 6 O at 2.20–2.62 Å
Bi ×1 at 0.0221 0.4701 0.4857; neighbours 6 O at 2.03–2.16 Å
Bi ×1 at 0.4917 0.0120 0.5071; neighbours 6 O at 2.10–2.80 Å
Bi ×1 at 0.4670 0.0133 0.0076; neighbours 6 O at 2.06–2.15 Å
O ×1 at 0.8562 0.4585 0.7179; neighbours 2 Bi at 2.13–2.27 Å, 1 Ho at 2.16 Å
O ×1 at 0.7575 0.1965 0.1117; neighbours 2 Bi at 2.07–2.35 Å, 1 Ho at 2.33 Å, 1 Mg at 2.34 Å
O ×1 at 0.8889 0.1479 0.4367; neighbours 2 Bi at 2.03–2.44 Å, 1 Ho at 2.21 Å
O ×1 at 0.6536 0.7176 0.0636; neighbours 1 Mg at 2.10 Å, 2 Bi at 2.14–2.62 Å, 2 Ho at 2.41–2.76 Å
O ×1 at 0.7354 0.6381 0.3907; neighbours 2 Bi at 2.09–2.80 Å, 1 Mg at 2.11 Å, 1 Ho at 2.42 Å
O ×1 at 0.5813 0.9528 0.7726; neighbours 2 Bi at 2.06–2.26 Å, 1 Ho at 2.26 Å
O ×1 at 0.3247 0.1054 0.2375; neighbours 2 Bi at 2.12–2.47 Å, 1 Ho at 2.31 Å, 1 Mg at 2.34 Å
O ×1 at 0.3408 0.3212 0.5714; neighbours 2 Bi at 2.10–2.16 Å, 1 Ho at 2.20 Å
O ×1 at 0.3625 0.3470 0.9466; neighbours 2 Bi at 2.15–2.20 Å, 1 Ho at 2.25 Å, 1 Mg at 2.39 Å
O ×1 at 0.1506 0.8295 0.9750; neighbours 2 Bi at 2.06–2.28 Å, 2 Ho at 2.40–3.13 Å
O ×1 at 0.2232 0.7427 0.5898; neighbours 2 Bi at 2.07–2.27 Å, 1 Ho at 2.32 Å
O ×1 at 0.1719 0.5715 0.2586; neighbours 1 Mg at 2.04 Å, 2 Bi at 2.14–2.50 Å, 1 Ho at 2.37 Å
Volume 271.0 Å³ per formula unit, formation energy -1.885 eV/atom

---

### SmRuSn3
Space group Pm-3n (No. 223), 40 atoms in the conventional cell
Cell: a = 9.615 Å
Sm ×6 at 0.5000 0.0000 0.2500; neighbours 12 Sn at 3.33–3.37 Å, 4 Ru at 3.40 Å, 2 Sm at 4.81 Å
Sm ×2 at 0.0000 0.0000 0.0000; neighbours 12 Sn at 3.40 Å, 8 Ru at 4.16 Å
Sn ×24 at 0.3173 0.8442 0.0000; neighbours 2 Ru at 2.65 Å, 3 Sn at 3.00–3.08 Å, 4 Sm at 3.33–3.40 Å
Ru ×8 at 0.2500 0.7500 0.2500; neighbours 6 Sn at 2.65 Å, 5 Sm at 3.40–4.16 Å
Volume 111.1 Å³ per formula unit, formation energy -0.612 eV/atom
Same arrangement of atoms: CeRuSn3, LaRuSn3

---

### ScAl
Space group Pm-3m (No. 221), 2 atoms in the conventional cell
Cell: a = 3.360 Å
Sc ×1 at 0.5000 0.5000 0.5000; neighbours 8 Al at 2.91 Å, 6 Sc at 3.36 Å
Al ×1 at 0.0000 0.0000 0.0000; neighbours 8 Sc at 2.91 Å
Volume 37.9 Å³ per formula unit, formation energy -0.465 eV/atom
Same arrangement of atoms: MgDy, LuZn, PrAu, NdHg

---

Relaxed crystal structures (±1.2 kcal/mol per atom)

HoBiO3
Space group R3c (No. 161), 30 atoms in the conventional cell
Cell: a = 6.065 Å, c = 14.990 Å
Ho ×6 at 0.6667 0.3333 0.1085; neighbours 6 O at 2.21–2.33 Å
Bi ×6 at 0.6667 0.3333 0.3182; neighbours 6 O at 2.18–2.71 Å
O ×18 at 0.3763 0.0991 0.2205; neighbours 2 Bi at 2.18–2.71 Å, 2 Ho at 2.21–2.33 Å
Volume 79.6 Å³ per formula unit, formation energy -291 kcal/mol
Same arrangement of atoms: ScBiO3, LuBiO3, YbBiO3, CaSnS3

Ho2Bi2O7
Space group Cm (No. 8), 44 atoms in the conventional cell
Cell: a = 13.016 Å, b = 7.752 Å, c = 7.360 Å, β = 124.26 °
Ho ×2 at 0.6271 0.5000 0.3777; neighbours 8 O at 2.14–2.68 Å
Ho ×4 at 0.8842 0.7586 0.8850; neighbours 8 O at 2.17–2.71 Å
Ho ×2 at 0.6224 0.5000 0.8648; neighbours 8 O at 2.14–2.83 Å
Bi ×2 at 0.1171 0.5000 0.3890; neighbours 6 O at 2.18–2.44 Å
Bi ×4 at 0.8684 0.7571 0.3678; neighbours 6 O at 2.07–2.09 Å
Bi ×2 at 0.1171 0.5000 0.8488; neighbours 6 O at 2.18–2.46 Å
O ×4 at 0.9886 0.7517 0.2660; neighbours 2 Bi at 2.08–2.39 Å, 2 Ho at 2.33–2.44 Å
O ×4 at 0.2370 0.7314 0.0314; neighbours 2 Bi at 2.07–2.26 Å, 2 Ho at 2.45–2.68 Å
O ×2 at 0.2820 0.5000 0.7814; neighbours 2 Ho at 2.17 Å, 2 Bi at 2.44–2.46 Å
O ×2 at 0.8128 0.5000 0.3202; neighbours 2 Bi at 2.08 Å, 2 Ho at 2.68–2.83 Å
O ×4 at 0.9879 0.7485 0.7099; neighbours 2 Bi at 2.09–2.38 Å, 2 Ho at 2.34–2.43 Å
O ×2 at 0.5276 0.5000 0.0262; neighbours 4 Ho at 2.14–2.43 Å
O ×2 at 0.0343 0.5000 0.0361; neighbours 2 Bi at 2.18 Å, 2 Ho at 2.57 Å
O ×2 at 0.7542 0.5000 0.7525; neighbours 4 Ho at 2.28–2.44 Å
O ×4 at 0.2359 0.7270 0.4394; neighbours 2 Bi at 2.07–2.23 Å, 2 Ho at 2.44–2.71 Å
O ×2 at 0.4515 0.5000 0.4544; neighbours 2 Bi at 2.08 Å, 2 Ho at 2.55–2.65 Å
Volume 153.4 Å³ per formula unit, formation energy -587 kcal/mol

HoBi12O20
Space group P1 (No. 1), 33 atoms in the conventional cell
Cell: a = 8.770 Å, b = 8.785 Å, c = 8.831 Å, α = 108.58 °, β = 109.56 °, γ = 109.58 °
Ho ×1 at 0.0090 0.9771 0.9817; neighbours 6 O at 2.17–2.57 Å
Bi ×1 at 0.8566 0.6844 0.1655; neighbours 5 O at 2.06–2.66 Å
Bi ×1 at 0.6942 0.8336 0.5259; neighbours 5 O at 2.06–2.81 Å
Bi ×1 at 0.3163 0.8120 0.1339; neighbours 5 O at 2.04–2.34 Å
Bi ×1 at 0.8303 0.4883 0.6679; neighbours 5 O at 2.08–2.74 Å
Bi ×1 at 0.8137 0.1260 0.2842; neighbours 4 O at 2.06–2.48 Å
Bi ×1 at 0.5034 0.3390 0.1966; neighbours 5 O at 2.05–2.60 Å
Bi ×1 at 0.5068 0.6910 0.8253; neighbours 5 O at 2.05–2.73 Å
Bi ×1 at 0.1674 0.4690 0.3044; neighbours 5 O at 2.07–2.85 Å
Bi ×1 at 0.1797 0.8443 0.6605; neighbours 5 O at 2.07–2.85 Å
Bi ×1 at 0.3365 0.1847 0.4992; neighbours 5 O at 2.06–2.76 Å
Bi ×1 at 0.6815 0.1732 0.8620; neighbours 5 O at 2.05–2.59 Å
Bi ×1 at 0.1499 0.3103 0.8196; neighbours 5 O at 2.06–2.62 Å
O ×1 at 0.9996 0.0001 0.6960; neighbours 3 Bi at 2.20–2.44 Å, 1 Ho at 2.57 Å
O ×1 at 0.6273 0.8828 0.2500; neighbours 3 Bi at 2.06–2.52 Å
O ×1 at 0.7670 0.3820 0.1131; neighbours 3 Bi at 2.05–2.60 Å
O ×1 at 0.7404 0.6277 0.3945; neighbours 3 Bi at 2.06–2.66 Å
O ×1 at 0.7372 0.7604 0.7488; neighbours 1 Ho at 2.17 Å, 3 Bi at 2.21–2.74 Å
O ×1 at 0.9723 0.9910 0.2186; neighbours 1 Ho at 2.19 Å, 3 Bi at 2.21–2.76 Å
O ×1 at 0.3339 0.6070 0.2201; neighbours 3 Bi at 2.07–2.81 Å
O ×1 at 0.0053 0.6934 0.0089; neighbours 3 Bi at 2.20–2.50 Å, 1 Ho at 2.57 Å
O ×1 at 0.3763 0.7391 0.6195; neighbours 3 Bi at 2.05–2.49 Å
O ×1 at 0.1117 0.7802 0.3834; neighbours 3 Bi at 2.06–2.85 Å
O ×1 at 0.6318 0.2622 0.3756; neighbours 3 Bi at 2.05–2.48 Å
O ×1 at 0.8892 0.2687 0.6671; neighbours 2 Bi at 2.06–2.16 Å
O ×1 at 0.3595 0.3658 0.3615; neighbours 3 Bi at 2.16–2.29 Å
O ×1 at 0.6208 0.3826 0.7276; neighbours 3 Bi at 2.08–2.59 Å
O ×1 at 0.2860 0.0134 0.0406; neighbours 1 Ho at 2.19 Å, 3 Bi at 2.23–2.85 Å
O ×1 at 0.0079 0.2347 0.0217; neighbours 1 Ho at 2.18 Å, 3 Bi at 2.21–2.62 Å
O ×1 at 0.2538 0.6389 0.8774; neighbours 3 Bi at 2.04–2.53 Å
O ×1 at 0.2256 0.3326 0.6091; neighbours 3 Bi at 2.06–2.73 Å
O ×1 at 0.3788 0.1091 0.7489; neighbours 3 Bi at 2.07–2.45 Å
O ×1 at 0.6300 0.9956 0.9911; neighbours 3 Bi at 2.16–2.23 Å
Volume 528.1 Å³ per formula unit, formation energy -1014 kcal/mol

Sr2HoBiO6
Space group P2_1/c (No. 14), 20 atoms in the conventional cell
Cell: a = 5.856 Å, b = 5.965 Å, c = 10.170 Å, β = 125.00 °
Sr ×4 at 0.7604 0.5426 0.7501; neighbours 8 O at 2.50–2.95 Å
Ho ×2 at 0.5000 0.0000 0.5000; neighbours 6 O at 2.22 Å
Bi ×2 at 0.0000 0.0000 0.0000; neighbours 6 O at 2.08 Å
O ×4 at 0.6695 0.9701 0.7588; neighbours 1 Bi at 2.08 Å, 1 Ho at 2.22 Å, 2 Sr at 2.50–2.62 Å
O ×4 at 0.1477 0.2849 0.9515; neighbours 1 Bi at 2.09 Å, 1 Ho at 2.23 Å, 3 Sr at 2.52–2.95 Å
O ×4 at 0.2390 0.8005 0.9539; neighbours 1 Bi at 2.09 Å, 1 Ho at 2.22 Å, 3 Sr at 2.53–2.95 Å
Volume 145.5 Å³ per formula unit, formation energy -629 kcal/mol

ZnHoBi2O6
Space group P1 (No. 1), 20 atoms in the conventional cell
Cell: a = 5.581 Å, b = 6.470 Å, c = 8.107 Å, α = 80.98 °, β = 88.17 °, γ = 86.51 °
Ho ×1 at 0.9799 0.3529 0.9828; neighbours 7 O at 2.20–2.50 Å
Ho ×1 at 0.4514 0.6409 0.5029; neighbours 7 O at 2.22–2.87 Å
Zn ×1 at 0.4700 0.5901 0.0072; neighbours 4 O at 1.95–2.06 Å
Zn ×1 at 0.9811 0.3644 0.5688; neighbours 4 O at 1.94–2.11 Å
Bi ×1 at 0.9953 0.8352 0.7311; neighbours 6 O at 2.05–2.90 Å
Bi ×1 at 0.9839 0.7531 0.2296; neighbours 6 O at 2.06–2.15 Å
Bi ×1 at 0.5042 0.1446 0.2886; neighbours 5 O at 2.11–2.85 Å
Bi ×1 at 0.5092 0.2146 0.7781; neighbours 6 O at 2.15–2.75 Å
O ×1 at 0.8001 0.7997 0.4468; neighbours 3 Bi at 2.06–2.85 Å, 1 Ho at 2.26 Å
O ×1 at 0.9403 0.1440 0.7868; neighbours 1 Zn at 2.11 Å, 2 Bi at 2.12–2.42 Å, 1 Ho at 2.27 Å
O ×1 at 0.8255 0.0580 0.1372; neighbours 2 Bi at 2.14–2.23 Å, 1 Ho at 2.31 Å
O ×1 at 0.6684 0.5020 0.8205; neighbours 1 Zn at 1.98 Å, 2 Bi at 2.19–2.90 Å, 2 Ho at 2.29–2.87 Å
O ×1 at 0.7394 0.5483 0.1611; neighbours 1 Zn at 1.96 Å, 1 Bi at 2.10 Å, 1 Ho at 2.39 Å
O ×1 at 0.6453 0.3279 0.5313; neighbours 1 Zn at 1.94 Å, 2 Bi at 2.15–2.62 Å, 1 Ho at 2.22 Å
O ×1 at 0.3546 0.2891 0.0604; neighbours 1 Zn at 2.06 Å, 2 Bi at 2.11–2.53 Å, 1 Ho at 2.20 Å
O ×1 at 0.3207 0.8630 0.2693; neighbours 2 Bi at 2.10–2.17 Å, 1 Ho at 2.30 Å
O ×1 at 0.3190 0.9166 0.6221; neighbours 2 Bi at 2.05–2.75 Å, 1 Ho at 2.24 Å
O ×1 at 0.2095 0.4694 0.7176; neighbours 1 Zn at 2.00 Å, 2 Bi at 2.28–2.60 Å, 2 Ho at 2.35–2.50 Å
O ×1 at 0.1654 0.4825 0.3663; neighbours 1 Zn at 1.98 Å, 1 Bi at 2.14 Å, 1 Ho at 2.34 Å
O ×1 at 0.1386 0.7036 0.9916; neighbours 1 Zn at 1.95 Å, 2 Bi at 2.15–2.30 Å, 1 Ho at 2.50 Å
Volume 144.3 Å³ per formula unit, formation energy -430 kcal/mol

Ho5PdBi2
Space group Pnma (No. 62), 32 atoms in the conventional cell
Cell: a = 12.048 Å, b = 8.963 Å, c = 7.922 Å
Ho ×4 at 0.2866 0.2500 0.6610; neighbours 2 Pd at 2.84–3.81 Å, 4 Bi at 3.15–3.18 Å, 12 Ho at 3.48–4.49 Å
Ho ×4 at 0.4997 0.2500 0.9578; neighbours 1 Pd at 2.94 Å, 4 Bi at 3.13 Å, 10 Ho at 3.47–4.53 Å
Ho ×4 at 0.2003 0.2500 0.1299; neighbours 1 Pd at 2.80 Å, 4 Bi at 3.21 Å, 12 Ho at 3.66–4.49 Å
Ho ×8 at 0.4336 0.0486 0.3175; neighbours 2 Pd at 2.84–2.97 Å, 3 Bi at 3.28–3.49 Å, 10 Ho at 3.42–4.31 Å
Bi ×8 at 0.1727 0.0094 0.4276; neighbours 9 Ho at 3.13–3.49 Å
Pd ×4 at 0.0173 0.2500 0.9129; neighbours 8 Ho at 2.80–3.81 Å
Volume 213.9 Å³ per formula unit, formation energy -151 kcal/mol

HoPtBi
Space group F-43m (No. 216), 12 atoms in the conventional cell
Cell: a = 6.609 Å
Ho ×4 at 0.0000 0.0000 0.0000; neighbours 4 Pt at 2.86 Å, 6 Bi at 3.30 Å, 12 Ho at 4.67 Å
Bi ×4 at 0.0000 0.0000 0.5000; neighbours 4 Pt at 2.86 Å, 6 Ho at 3.30 Å
Pt ×4 at 0.2500 0.7500 0.2500; neighbours 4 Bi at 2.86 Å, 4 Ho at 2.86 Å
Volume 72.2 Å³ per formula unit, formation energy -75 kcal/mol
Same arrangement of atoms: DyPdSb, TmPtSb, ZrCuB, YCdB

Ho5Pt2Bi
Space group I4/mcm (No. 140), 32 atoms in the conventional cell
Cell: a = 7.777 Å, c = 13.237 Å
Ho ×4 at 0.0000 0.0000 0.0000; neighbours 4 Pt at 3.01 Å, 2 Bi at 3.31 Å, 8 Ho at 3.45 Å
Ho ×16 at 0.1558 0.6558 0.1365; neighbours 3 Pt at 2.89–2.92 Å, 2 Bi at 3.30 Å, 11 Ho at 3.43–4.16 Å
Bi ×4 at 0.0000 0.0000 0.2500; neighbours 10 Ho at 3.30 Å
Pt ×8 at 0.1386 0.6386 0.5000; neighbours 8 Ho at 2.89–3.01 Å, 1 Pt at 3.05 Å
Volume 200.1 Å³ per formula unit, formation energy -183 kcal/mol
Same arrangement of atoms: Y5Ni2Sb, Tb5Au2Sb, V5BSi2, Er5Ni2Sb

---

Crystal structures of MgHo2Bi4O12 (±3 kcal/mol)

A) P1, 271.0 Å³ per formula unit, relative energy 0.0 kcal/mol; a = 5.658 Å, b = 5.889 Å, c = 8.149 Å, α = 92.0 °, β = 91.1 °, γ = 92.7 °
   Ho: 7 O at 2.16–3.13 Å
   Mg: 6 O at 2.04–2.39 Å
   Bi: 6 O at 2.03–2.80 Å
   O: 2 Bi at 2.03–2.80 Å, 1 to 2 Ho at 2.16–3.13 Å, 0 to 1 Mg at 2.04–2.39 Å

B) P1, 294.1 Å³ per formula unit, relative energy 53.0 kcal/mol; a = 5.539 Å, b = 6.065 Å, c = 8.917 Å, α = 92.7 °, β = 96.9 °, γ = 97.6 °
   Ho: 5 to 7 O at 2.17–2.45 Å
   Mg: 5 O at 1.92–2.19 Å
   Bi: 4 to 6 O at 2.02–2.82 Å
   O: 0 to 1 Mg at 1.92–2.19 Å, 1 to 2 Bi at 2.02–2.82 Å, 0 to 2 Ho at 2.17–2.45 Å

---

Relaxed crystal structure (±0.05 eV per atom)

Ho6FeBi2
Space group P-62m (No. 189), 9 atoms in the conventional cell
Cell: a = 8.174 Å, c = 4.122 Å
Ho ×3 at 0.2337 0.0000 0.5000; neighbours 2 Fe at 2.81 Å, 2 Bi at 3.21 Å, 10 Ho at 3.31–4.12 Å
Ho ×3 at 0.0000 0.6057 0.0000; neighbours 1 Fe at 3.22 Å, 4 Bi at 3.25 Å, 12 Ho at 3.48–4.35 Å
Fe ×1 at 0.0000 0.0000 0.0000; neighbours 9 Ho at 2.81–3.22 Å
Bi ×2 at 0.3333 0.6667 0.5000; neighbours 9 Ho at 3.21–3.25 Å
Volume 238.5 Å³ per formula unit, formation energy -4.84 eV per formula unit
Same arrangement of atoms: Sc6OsTe2, Sc6IrTe2, Er6FeBi2, Tb6FeBi2

---

Mixtures of solids and their lowest-energy products at 0 K

HoBr3 + Cu: no products of lower energy found

PmI3 + EuI2: no products of lower energy found

PuO2 + Sb2O5: no products of lower energy found

SiS2 + TcS2: no products of lower energy found

PI3 + TiI4: no products of lower energy found

SrI2 + PI3: no products of lower energy found

---

HoBr3 + Hg: no products of lower energy found
GeBr4 + ScBr3: no products of lower energy found
6 As2O5 + 10 Cr ⟶ 2 As + 5 As2O3 + 5 Cr2O3   -841 ± 18 kcal/mol
Hg2I2 + HfI4: no products of lower energy found

---

Median bond lengths in relaxed crystals

- Ho–Br: neighbours 6, average length, median 2.79 Å, average length, middle 80% 2.77–2.93 Å, crystals 7, example CsHoNb6Br18

---

Mixtures of solids and their lowest-energy products at 0 K

10 HoBr3 + 10 Tb ⟶ 3 Ho + 7 HoBr2 + 2 Tb5Br8   -2.07 ± 0.8 eV
PrCl3 + MgCl2: no products of lower energy found
3 TcS2 + 4 Ho ⟶ 3 Tc + 2 Ho2S3   -17.73 ± 0.4 eV
4 AgCl + Th ⟶ 4 Ag + ThCl4   -7.17 ± 0.18 eV
K2Te + Tl: no products of lower energy found
2 Sb2O3 + 3 U ⟶ 4 Sb + 3 UO2   -19.08 ± 0.3 eV
MoCl6 + 3 Mn ⟶ Mo + 3 MnCl2   -9.95 ± 0.2 eV
Hg2F2 + Zn ⟶ 2 Hg + ZnF2   -2.95 ± 0.1 eV

---

HoBr3 + CrBr3: no products of lower energy found
25 Sm2S3 + 12 Np2S5 → 8 Np3S5 + 5 Sm10S19   -71 ± 20 kcal/mol
3 NbBr5 + 5 Lu → 3 Nb + 5 LuBr3   -534 ± 10 kcal/mol
3 CuF2 + 2 Eu → 3 Cu + 2 EuF3   -382 ± 5 kcal/mol
EuTe + Tm2Te3: no products of lower energy found
PbBr2 + Ag: no products of lower energy found